# Crystal structure (calculated, from a machine-learned potential, ±0.7 kcal/mol per atom)

### SiO2
Space group P4/n (No. 85), 48 atoms in the conventional cell, origin choice 2
Cell: a = 11.526 Å, c = 5.078 Å
Si ×8 at 0.6796 0.0727 0.9659; neighbours 4 O at 1.60 Å
Si ×8 at 0.1784 0.4275 0.5267; neighbours 4 O at 1.61 Å
O ×8 at 0.8135 0.8992 0.5188; neighbours 2 Si at 1.61 Å
O ×8 at 0.1410 0.5264 0.3198; neighbours 2 Si at 1.61 Å
O ×8 at 0.4723 0.3442 0.8218; neighbours 2 Si at 1.61 Å
O ×8 at 0.6041 0.1848 0.0384; neighbours 2 Si at 1.60 Å
Volume 42.2 Å³ per formula unit, formation energy -219 kcal/mol